Ternary sulfides from Al2S3 and sulfides of the 3d metals (computed, machine-learned potential, ±0.16 eV)

element,reaction,reaction energy per formula unit formed (eV),change in volume (%)
Mn,MnS + Al2S3 -> MnAl2S4,-0.24,2.2
Fe,FeS + Al2S3 -> Al2FeS4,0.03,13.9
Zn,ZnS + Al2S3 -> ZnAl2S4,-0.29,-4.7


Ternary oxides from MoO3 and oxides of group 13 (±30 kJ/mol)

| element | reaction | energy per formula unit of product (kJ/mol) |
| --- | --- | --- |
| Al | Al2O3 + 3 MoO3 ⟶ Al2Mo3O12 | 25 |
| Ga | Ga2O3 + 3 MoO3 ⟶ Ga2Mo3O12 | 53 |
| In | In2O3 + 3 MoO3 ⟶ In2Mo3O12 | 3 |